# Relaxed crystal structures (calculated, from a machine-learned potential, ±0.05 eV/atom)

ZnH18Sb4N6S7
Space group P-1 (No. 2), 72 atoms in the conventional cell
Cell: a = 7.109 Å, b = 11.647 Å, c = 12.483 Å, α = 76.57 °, β = 89.24 °, γ = 79.62 °
Zn ×2 at 0.6742 0.2562 0.8468; neighbours 6 N at 2.16–2.20 Å
Sb ×2 at 0.7599 0.9818 0.5019; neighbours 4 S at 2.43–2.83 Å
Sb ×2 at 0.7858 0.7995 0.7786; neighbours 3 S at 2.35–2.48 Å
Sb ×2 at 0.3175 0.7156 0.6798; neighbours 3 S at 2.44–2.54 Å
Sb ×2 at 0.8798 0.6206 0.5571; neighbours 3 S at 2.40–2.49 Å
H ×2 at 0.4251 0.4372 0.9140; neighbours 1 N at 1.02 Å
H ×2 at 0.3174 0.3980 0.8177; neighbours 1 N at 1.02 Å
H ×2 at 0.3388 0.3133 0.9433; neighbours 1 N at 1.02 Å
H ×2 at 0.9251 0.0548 0.8313; neighbours 1 N at 1.02 Å
H ×2 at 0.9844 0.1625 0.7340; neighbours 1 N at 1.02 Å
H ×2 at 0.0401 0.1509 0.8643; neighbours 1 N at 1.02 Å
H ×2 at 0.8444 0.1403 0.0446; neighbours 1 N at 1.02 Å
H ×2 at 0.6186 0.1863 0.0670; neighbours 1 N at 1.02 Å
H ×2 at 0.6827 0.0659 0.0189; neighbours 1 N at 1.02 Å
H ×2 at 0.5134 0.3752 0.6420; neighbours 1 N at 1.02 Å
H ×2 at 0.6573 0.4520 0.6815; neighbours 1 N at 1.02 Å
H ×2 at 0.7441 0.3377 0.6279; neighbours 1 N at 1.02 Å
H ×2 at 0.9342 0.3346 0.9596; neighbours 1 N at 1.02 Å
H ×2 at 0.9511 0.3969 0.8294; neighbours 1 N at 1.02 Å
H ×2 at 0.7817 0.4548 0.8988; neighbours 1 N at 1.02 Å
H ×2 at 0.3761 0.1404 0.8518; neighbours 1 N at 1.02 Å
H ×2 at 0.4641 0.1375 0.7299; neighbours 1 N at 1.02 Å
H ×2 at 0.5705 0.0464 0.8411; neighbours 1 N at 1.02 Å
S ×2 at 0.8011 0.8632 0.9427; neighbours 1 Sb at 2.35 Å
S ×2 at 0.0406 0.7839 0.4794; neighbours 2 Sb at 2.40–2.83 Å
S ×2 at 0.5623 0.6582 0.8381; neighbours 2 Sb at 2.48–2.54 Å
S ×2 at 0.2205 0.9226 0.6965; neighbours 2 Sb at 2.44–2.48 Å
S ×2 at 0.0689 0.6351 0.8026; neighbours 2 Sb at 2.48 Å
S ×2 at 0.8478 0.5502 0.3860; neighbours 2 Sb at 2.48 Å
S ×2 at 0.5373 0.8542 0.4767; neighbours 2 Sb at 2.43–2.64 Å
N ×2 at 0.4082 0.3654 0.8845; neighbours 3 H at 1.02 Å, 1 Zn at 2.19 Å
N ×2 at 0.9369 0.1431 0.8122; neighbours 3 H at 1.02 Å, 1 Zn at 2.18 Å
N ×2 at 0.7083 0.1498 0.0145; neighbours 3 H at 1.02 Å, 1 Zn at 2.16 Å
N ×2 at 0.6433 0.3673 0.6790; neighbours 3 H at 1.02 Å, 1 Zn at 2.18 Å
N ×2 at 0.8558 0.3749 0.8888; neighbours 3 H at 1.02 Å, 1 Zn at 2.20 Å
N ×2 at 0.4994 0.1319 0.8100; neighbours 3 H at 1.02 Å, 1 Zn at 2.20 Å
Volume 494.2 Å³ per formula unit, formation energy -0.364 eV/atom

---

H17SiN5S3
Space group P-1 (No. 2), 52 atoms in the conventional cell
Cell: a = 6.274 Å, b = 6.510 Å, c = 12.908 Å, α = 97.27 °, β = 91.39 °, γ = 94.00 °
Si ×2 at 0.1151 0.6805 0.1947; neighbours 1 N at 1.88 Å, 3 S at 2.06–2.09 Å
H ×2 at 0.7076 0.8242 0.3016; neighbours 1 N at 1.03 Å
H ×2 at 0.7661 0.5477 0.9588; neighbours 1 N at 1.03 Å
H ×2 at 0.9007 0.0435 0.1296; neighbours 1 N at 1.03 Å
H ×2 at 0.5708 0.4845 0.8678; neighbours 1 N at 1.03 Å
H ×2 at 0.2270 0.7352 0.8698; neighbours 1 N at 1.04 Å
H ×2 at 0.3696 0.9670 0.8684; neighbours 1 N at 1.03 Å
H ×2 at 0.2995 0.1303 0.5662; neighbours 1 N at 1.05 Å
H ×2 at 0.6398 0.0598 0.3597; neighbours 1 N at 1.04 Å
H ×2 at 0.8637 0.9783 0.6008; neighbours 1 N at 1.02 Å
H ×2 at 0.4741 0.8399 0.3573; neighbours 1 N at 1.03 Å
H ×2 at 0.7928 0.4272 0.3527; neighbours 1 N at 1.02 Å
H ×2 at 0.6654 0.3828 0.4564; neighbours 1 N at 1.02 Å
H ×2 at 0.2415 0.9138 0.9760; neighbours 1 N at 1.04 Å
H ×2 at 0.8098 0.7284 0.6009; neighbours 1 N at 1.02 Å
H ×2 at 0.0161 0.1920 0.4784; neighbours 1 N at 1.02 Å
H ×2 at 0.2397 0.3343 0.1480; neighbours 1 N at 1.03 Å
H ×2 at 0.4689 0.5850 0.6489; neighbours 1 N at 1.02 Å
S ×2 at 0.8005 0.6122 0.1377; neighbours 1 Si at 2.09 Å
S ×2 at 0.1666 0.6327 0.3475; neighbours 1 Si at 2.06 Å
S ×2 at 0.7452 0.0434 0.8487; neighbours 1 Si at 2.09 Å
N ×2 at 0.2686 0.4746 0.1208; neighbours 3 H at 1.03 Å, 1 Si at 1.88 Å
N ×2 at 0.1581 0.1600 0.4461; neighbours 3 H at 1.02 Å
N ×2 at 0.2352 0.8933 0.8948; neighbours 4 H at 1.03 Å
N ×2 at 0.3390 0.6512 0.6228; neighbours 3 H at 1.02 Å
N ×2 at 0.3687 0.1001 0.6371; neighbours 4 H at 1.03–1.05 Å
Volume 260.7 Å³ per formula unit, formation energy -0.423 eV/atom

---

WH8N2S4
Space group P2_1/c (No. 14), 60 atoms in the conventional cell
Cell: a = 6.976 Å, b = 9.517 Å, c = 14.061 Å, β = 118.25 °
H ×4 at 0.5130 0.0347 0.7528; neighbours 1 N at 1.02 Å
H ×4 at 0.3538 0.9409 0.6422; neighbours 1 N at 1.03 Å
H ×4 at 0.5308 0.0578 0.6399; neighbours 1 N at 1.03 Å
H ×4 at 0.6877 0.8846 0.3518; neighbours 1 N at 1.02 Å
H ×4 at 0.1645 0.2723 0.3285; neighbours 1 N at 1.03 Å
H ×4 at 0.1564 0.4412 0.3597; neighbours 1 N at 1.03 Å
H ×4 at 0.3043 0.3278 0.4572; neighbours 1 N at 1.03 Å
H ×4 at 0.9693 0.6809 0.6040; neighbours 1 N at 1.02 Å
W ×4 at 0.1715 0.7550 0.4270; neighbours 4 S at 2.18–2.20 Å
S ×4 at 0.1603 0.9821 0.4003; neighbours 1 W at 2.19 Å
S ×4 at 0.3002 0.7087 0.6000; neighbours 1 W at 2.20 Å
S ×4 at 0.3800 0.6551 0.3694; neighbours 1 W at 2.19 Å
S ×4 at 0.1542 0.3330 0.6637; neighbours 1 W at 2.18 Å
N ×4 at 0.4259 0.0372 0.6704; neighbours 4 H at 1.02 Å
N ×4 at 0.1633 0.3395 0.3854; neighbours 4 H at 1.02 Å
Volume 205.6 Å³ per formula unit, formation energy -0.406 eV/atom